Solid-state reactions, energies at 0 K (computed)

2 ZnS + ZrI4 -> 2 ZnI2 + ZrS2
Formation energies (eV): ZnS -2.093; ZrI4 -5.165; ZnI2 -2.251; ZrS2 -5.228.
ΔE = 2×(-2.251) + 1×(-5.228) − 2×(-2.093) − 1×(-5.165) ≈ -0.38 ± 0.2 eV

Li2O + 2 AgCl -> 2 LiCl + Ag2O
Formation energies (eV): Li2O -6.23; AgCl -1.32; LiCl -4.25; Ag2O -0.36.
ΔE = 2×(-4.25) + 1×(-0.36) − 1×(-6.23) − 2×(-1.32) = 0.01 ± 0.12 eV


MgZn3S4 polymorphs (±5 kJ/mol)

A) Pm, 162.6 Å³ per formula unit, relative energy 0.0 kJ/mol; a = 6.305 Å, b = 3.855 Å, c = 6.692 Å, β = 90.0 °
   Mg (0.500, 0.500, 0.667): 4 S at 2.40–2.43 Å
   Zn (0.500, 0.000, 0.167): 4 S at 2.32–2.36 Å
   Zn (0.999, 0.000, 0.836): 4 S at 2.34–2.35 Å
   Zn (0.999, 0.500, 0.330): 4 S at 2.35 Å
   S (0.115, 0.500, 0.666): 3 Zn at 2.35 Å, 1 Mg at 2.43 Å
   S (0.126, 0.000, 0.167): 4 Zn at 2.35 Å
   S (0.629, 0.000, 0.842): 2 Zn at 2.32 Å, 2 Mg at 2.40 Å
   S (0.627, 0.500, 0.326): 3 Zn at 2.34 Å, 1 Mg at 2.42 Å
B) P-43m, 162.4 Å³ per formula unit, relative energy 0.5 kJ/mol; a = 5.455 Å
   Mg (0.500, 0.500, 0.500): 4 S at 2.41 Å
   Zn (0.000, 0.000, 0.500): 4 S at 2.35 Å
   S (0.755, 0.755, 0.245): 3 Zn at 2.35 Å, 1 Mg at 2.41 Å
C) C2/m, 131.7 Å³ per formula unit, relative energy 148.8 kJ/mol; a = 11.928 Å, b = 3.600 Å, c = 6.230 Å, β = 100.0 °
   Mg (0.500, 0.500, 0.000): 6 S at 2.57 Å
   Zn (0.251, 0.500, 0.251): 6 S at 2.50–2.56 Å
   Zn (0.500, 0.000, 0.500): 6 S at 2.54 Å
   S (0.126, 0.000, 0.380): 5 Zn at 2.50–2.56 Å, 1 Mg at 2.57 Å
   S (0.128, 0.500, 0.874): 4 Zn at 2.52–2.55 Å, 2 Mg at 2.57 Å


Li10ZnP4S16 polymorphs (±20 kJ/mol)

A) Pc, 606.4 Å³ per formula unit, relative energy 12.7 kJ/mol; a = 12.218 Å, b = 7.769 Å, c = 17.670 Å, β = 133.7 °
   Li: 4 S at 2.33–2.62 Å
   Zn: 4 S at 2.32–2.39 Å
   P: 4 S at 2.00–2.11 Å
   S: 1 P at 2.00–2.11 Å, 1 to 3 Li at 2.33–2.62 Å, 0 to 1 Zn at 2.32–2.39 Å

B) P1, 605.5 Å³ per formula unit, relative energy 10.7 kJ/mol; a = 10.040 Å, b = 10.060 Å, c = 13.778 Å, α = 107.4 °, β = 107.0 °, γ = 100.8 °
   Li: 4 S at 2.33–2.58 Å
   Zn: 4 S at 2.30–2.41 Å
   P: 4 S at 1.99–2.10 Å
   S: 1 P at 1.99–2.10 Å, 1 to 3 Li at 2.33–2.58 Å, 0 to 1 Zn at 2.30–2.41 Å

C) P1, 602.1 Å³ per formula unit, relative energy 4.3 kJ/mol; a = 6.065 Å, b = 7.771 Å, c = 12.775 Å, α = 90.5 °, β = 90.4 °, γ = 90.1 °
   Li: 4 to 5 S at 2.34–2.76 Å
   Zn: 4 S at 2.33–2.38 Å
   P: 4 S at 2.00–2.08 Å
   S: 1 P at 2.00–2.08 Å, 1 to 3 Li at 2.34–2.76 Å, 0 to 1 Zn at 2.33–2.38 Å

D) P1, 603.9 Å³ per formula unit, relative energy 8.6 kJ/mol; a = 6.082 Å, b = 7.743 Å, c = 12.824 Å, α = 89.8 °, β = 89.9 °, γ = 89.8 °
   Li: 4 S at 2.35–2.60 Å
   Zn: 4 S at 2.31–2.41 Å
   P: 4 S at 2.00–2.10 Å
   S: 1 P at 2.00–2.10 Å, 1 to 3 Li at 2.35–2.60 Å, 0 to 1 Zn at 2.31–2.41 Å

E) P1, 599.9 Å³ per formula unit, relative energy 2.1 kJ/mol; a = 6.429 Å, b = 7.648 Å, c = 12.203 Å, α = 89.8 °, β = 89.9 °, γ = 89.4 °
   Li: 4 S at 2.33–2.63 Å
   Zn: 4 S at 2.34–2.42 Å
   P: 4 S at 2.00–2.08 Å
   S: 1 P at 2.00–2.08 Å, 0 to 1 Zn at 2.34–2.42 Å, 1 to 3 Li at 2.33–2.63 Å

F) P1, 597.8 Å³ per formula unit, relative energy 0.0 kJ/mol; a = 6.076 Å, b = 7.646 Å, c = 12.870 Å, α = 89.4 °, β = 89.9 °, γ = 89.9 °
   Li: 4 S at 2.34–2.58 Å
   Zn: 4 S at 2.33–2.40 Å
   P: 4 S at 2.00–2.08 Å
   S: 1 P at 2.00–2.08 Å, 1 to 3 Li at 2.34–2.58 Å, 0 to 1 Zn at 2.33–2.40 Å

G) Pc, 604.8 Å³ per formula unit, relative energy 11.1 kJ/mol; a = 12.169 Å, b = 7.752 Å, c = 17.674 Å, β = 133.5 °
   Li: 4 S at 2.34–2.60 Å
   Zn: 4 S at 2.32–2.41 Å
   P: 4 S at 2.00–2.10 Å
   S: 1 P at 2.00–2.10 Å, 1 to 3 Li at 2.34–2.60 Å, 0 to 1 Zn at 2.32–2.41 Å

H) P1, 604.0 Å³ per formula unit, relative energy 12.2 kJ/mol; a = 6.383 Å, b = 9.842 Å, c = 9.932 Å, α = 75.5 °, β = 89.9 °, γ = 89.1 °
   Li: 4 to 5 S at 2.34–2.67 Å
   Zn: 4 S at 2.32–2.39 Å
   P: 4 S at 1.98–2.11 Å
   S: 1 P at 1.98–2.11 Å, 1 to 3 Li at 2.34–2.67 Å, 0 to 1 Zn at 2.32–2.39 Å


Mixtures of solids and their lowest-energy products at 0 K

ZnS + SrS: no products of lower energy found

BaI2 + Ta: no products of lower energy found

PbCl2 + AuCl3: no products of lower energy found

BBr3 + Al = B + AlBr3
Formation energies (eV): BBr3 -2.42; Al 0.00; B 0.00; AlBr3 -5.15.
ΔE = 1×(0.00) + 1×(-5.15) − 1×(-2.42) − 1×(0.00) = -2.73 ± 0.1 eV


ZnS + Re: no products of lower energy found
3 MoO2 + 4 Y → 3 Mo + 2 Y2O3   −21.60 ± 0.3 eV
Er2Se3 + GeSe2: no products of lower energy found
CeI3 + Zr: no products of lower energy found


Solid-state reactions, energies at 0 K

3 ZnS + 2 GaCl3 -> 3 ZnCl2 + Ga2S3   −0.30 ± 0.3 eV
3 ZnS + 2 GaF3 -> 3 ZnF2 + Ga2S3   1.45 ± 0.3 eV
K2Se + ZnTe -> K2Te + ZnSe   −0.35 ± 0.15 eV